Crystal structures (calculated, machine-learned potential, ±5 kJ/mol per atom)

### CeCo2BSi
Space group I4mm (No. 107), 10 atoms in the conventional cell
Cell: a = 3.733 Å, c = 9.761 Å
Ce ×2; neighbours 8 Co at 2.90–3.25 Å, 5 B at 2.94–3.58 Å, 5 Si at 2.98–3.50 Å, 4 Ce at 3.73 Å
Co ×4; neighbours 2 B at 2.08 Å, 2 Si at 2.26 Å, 4 Co at 2.64 Å, 4 Ce at 2.90–3.25 Å
Si ×2; neighbours 4 Co at 2.26 Å, 5 Ce at 2.98–3.50 Å
B ×2; neighbours 4 Co at 2.08 Å, 5 Ce at 2.94–3.58 Å
Volume 68.0 Å³ per formula unit, formation energy −281 kJ/mol

---

### Ba3Ce2C5O15F2
Space group Cm (No. 8), 108 atoms in the conventional cell
Cell: a = 21.103 Å, b = 5.079 Å, c = 13.825 Å, β = 105.45 °
Ba ×2; neighbours 3 F at 2.53–2.55 Å, 7 O at 2.77–3.50 Å
Ba ×2; neighbours 9 O at 2.76–2.91 Å, 2 F at 3.02 Å
Ba ×2; neighbours 9 O at 2.75–3.18 Å, 2 F at 3.00 Å
Ba ×2; neighbours 3 F at 2.76–3.04 Å, 9 O at 2.87–2.97 Å
Ba ×2; neighbours 10 O at 2.63–3.50 Å, 1 F at 2.76 Å
Ba ×2; neighbours 1 F at 2.62 Å, 8 O at 2.68–2.86 Å
Ce ×2; neighbours 1 F at 2.41 Å, 9 O at 2.43–2.68 Å
Ce ×2; neighbours 1 F at 2.31 Å, 9 O at 2.49–2.69 Å
Ce ×2; neighbours 1 F at 2.26 Å, 9 O at 2.45–2.66 Å
Ce ×2; neighbours 10 O at 2.47–2.73 Å
C ×2; neighbours 3 O at 1.28 Å
C ×2; neighbours 3 O at 1.28 Å
C ×2; neighbours 3 O at 1.28 Å
C ×2; neighbours 3 O at 1.26–1.29 Å
C ×2; neighbours 3 O at 1.27–1.29 Å
C ×2; neighbours 3 O at 1.28–1.30 Å
C ×2; neighbours 3 O at 1.28 Å
C ×2; neighbours 3 O at 1.27–1.29 Å
C ×2; neighbours 3 O at 1.27–1.29 Å
C ×2; neighbours 3 O at 1.28–1.29 Å
O ×4; neighbours 1 C at 1.28 Å, 2 Ce at 2.57–2.69 Å, 1 Ba at 2.94 Å
O ×4; neighbours 1 C at 1.28 Å, 1 Ce at 2.64 Å, 2 Ba at 2.85–2.88 Å
O ×2; neighbours 1 C at 1.28 Å, 2 Ce at 2.65 Å, 1 Ba at 2.81 Å
O ×4; neighbours 1 C at 1.29 Å, 1 Ce at 2.47 Å, 2 Ba at 2.77–2.95 Å
O ×2; neighbours 1 C at 1.29 Å, 2 Ce at 2.68 Å, 1 Ba at 2.86 Å
O ×4; neighbours 1 C at 1.27 Å, 1 Ce at 2.63 Å, 2 Ba at 2.68–2.76 Å
O ×4; neighbours 1 C at 1.28 Å, 2 Ce at 2.63–2.73 Å, 1 Ba at 2.92 Å
O ×4; neighbours 1 C at 1.29 Å, 1 Ce at 2.43 Å, 2 Ba at 2.82–2.93 Å
O ×4; neighbours 1 C at 1.28 Å, 1 Ce at 2.51 Å, 2 Ba at 2.68–2.98 Å
O ×4; neighbours 1 C at 1.29 Å, 1 Ce at 2.45 Å, 2 Ba at 2.77–2.86 Å
O ×2; neighbours 1 C at 1.29 Å, 1 Ce at 2.47 Å, 2 Ba at 2.84 Å
O ×2; neighbours 1 C at 1.26 Å, 3 Ba at 2.63–2.91 Å
O ×4; neighbours 1 C at 1.28 Å, 1 Ce at 2.52 Å, 1 Ba at 2.75 Å
O ×2; neighbours 1 C at 1.27 Å, 1 Ce at 2.49 Å, 2 Ba at 2.97 Å
O ×2; neighbours 1 C at 1.30 Å, 1 Ce at 2.65 Å, 2 Ba at 2.95 Å
O ×2; neighbours 1 C at 1.27 Å, 1 Ce at 2.49 Å, 1 Ba at 3.18 Å
O ×2; neighbours 1 C at 1.29 Å, 1 Ce at 2.57 Å, 3 Ba at 2.77–3.50 Å
O ×4; neighbours 1 C at 1.28 Å, 1 Ce at 2.61 Å, 2 Ba at 2.80–2.88 Å
O ×2; neighbours 1 C at 1.29 Å, 2 Ce at 2.69 Å, 2 Ba at 3.08–3.50 Å
O ×2; neighbours 1 C at 1.29 Å, 2 Ce at 2.66 Å, 1 Ba at 2.87 Å
F ×2; neighbours 1 Ce at 2.41 Å, 3 Ba at 2.53–3.00 Å
F ×2; neighbours 1 Ce at 2.31 Å, 3 Ba at 2.76–3.02 Å
F ×2; neighbours 1 Ce at 2.26 Å, 3 Ba at 2.76–3.04 Å
F ×2; neighbours 3 Ba at 2.55–2.62 Å
Volume 357.0 Å³ per formula unit, formation energy −7041 kJ/mol

---

### Ho2Fe17
Space group P6_3/mmc (No. 194), 38 atoms in the conventional cell
Cell: a = 8.466 Å, c = 8.262 Å
Ho ×2; neighbours 18 Fe at 2.97–3.28 Å, 2 Ho at 4.13 Å
Ho ×2; neighbours 20 Fe at 2.94–3.20 Å
Fe ×4; neighbours 13 Fe at 2.38–2.76 Å, 1 Ho at 2.94 Å
Fe ×6; neighbours 10 Fe at 2.45–2.60 Å, 2 Ho at 3.20 Å
Fe ×12; neighbours 11 Fe at 2.44–3.48 Å, 2 Ho at 2.97–3.03 Å
Fe ×12; neighbours 9 Fe at 2.45–2.66 Å, 3 Ho at 3.10–3.28 Å
Volume 256.4 Å³ per formula unit, formation energy 14 kJ/mol

---

### C12H36I8Sb3
Space group I2_13 (No. 199), 236 atoms in the conventional cell
Cell: a = 14.774 Å
Sb ×12; neighbours 4 C at 2.10 Å
H ×24; neighbours 1 C at 1.09 Å
H ×24; neighbours 1 C at 1.09 Å
H ×24; neighbours 1 C at 1.09 Å
H ×24; neighbours 1 C at 1.09 Å
H ×24; neighbours 1 C at 1.09 Å
H ×24; neighbours 1 C at 1.09 Å
C ×24; neighbours 3 H at 1.09 Å, 1 Sb at 2.10 Å
C ×24; neighbours 3 H at 1.09 Å, 1 Sb at 2.10 Å
I ×8; neighbours 2 I at 3.19 Å
I ×8; neighbours 2 I at 3.19 Å
I ×8; neighbours 2 I at 3.19 Å
I ×8; neighbours 2 I at 3.19 Å
Volume 806.2 Å³ per formula unit, formation energy −754 kJ/mol